# Relaxed crystal structures (computed, ±0.05 eV/atom)

Rb2MgH8P4O16
Space group P-1 (No. 2), 31 atoms in the conventional cell
Cell: a = 6.897 Å, b = 7.340 Å, c = 7.727 Å, α = 81.59 °, β = 69.82 °, γ = 84.86 °
Rb ×2; neighbours 11 O at 2.87–3.75 Å
Mg ×1; neighbours 6 O at 2.03–2.09 Å
P ×2; neighbours 4 O at 1.49–1.60 Å
P ×2; neighbours 4 O at 1.49–1.61 Å
H ×2; neighbours 1 O at 1.01 Å
H ×2; neighbours 1 O at 0.98 Å
H ×2; neighbours 1 O at 0.98 Å
H ×2; neighbours 1 O at 1.01 Å
O ×2; neighbours 1 P at 1.50 Å, 1 Mg at 2.03 Å, 2 Rb at 2.92–3.15 Å
O ×2; neighbours 1 P at 1.49 Å, 1 Mg at 2.06 Å, 2 Rb at 3.16–3.75 Å
O ×2; neighbours 1 P at 1.50 Å, 1 Rb at 2.99 Å
O ×2; neighbours 1 H at 1.01 Å, 1 P at 1.57 Å, 2 Rb at 2.96–3.52 Å
O ×2; neighbours 2 H at 0.98 Å, 1 Mg at 2.09 Å, 1 Rb at 3.10 Å
O ×2; neighbours 2 P at 1.60 Å, 1 Rb at 3.29 Å
O ×2; neighbours 1 P at 1.49 Å, 1 Rb at 3.28 Å
O ×2; neighbours 1 H at 1.01 Å, 1 P at 1.56 Å, 1 Rb at 2.87 Å
Volume 362.9 Å³ per formula unit, formation energy -2.090 eV/atom

CdB2F8
Space group Pbca (No. 61), 88 atoms in the conventional cell
Cell: a = 8.643 Å, b = 13.064 Å, c = 9.068 Å
Cd ×8; neighbours 8 F at 2.28–2.34 Å
B ×8; neighbours 4 F at 1.39 Å
B ×8; neighbours 4 F at 1.39 Å
F ×8; neighbours 1 B at 1.40 Å, 1 Cd at 2.31 Å
F ×8; neighbours 1 B at 1.39 Å, 1 Cd at 2.30 Å
F ×8; neighbours 1 B at 1.39 Å, 1 Cd at 2.28 Å
F ×8; neighbours 1 B at 1.39 Å, 1 Cd at 2.34 Å
F ×8; neighbours 1 B at 1.40 Å, 1 Cd at 2.34 Å
F ×8; neighbours 1 B at 1.39 Å, 1 Cd at 2.32 Å
F ×8; neighbours 1 B at 1.40 Å, 1 Cd at 2.28 Å
F ×8; neighbours 1 B at 1.40 Å, 1 Cd at 2.30 Å
Volume 128.0 Å³ per formula unit, formation energy -2.954 eV/atom